Crystal structures (calculated, ±5 kJ/mol per atom)

NdRu2
Space group P6_3/mmc (No. 194), 12 atoms in the conventional cell
Cell: a = 5.283 Å, c = 8.983 Å
Nd ×4 at 0.3333 0.6667 0.4326
Ru ×2 at 0.0000 0.0000 0.5000
Ru ×6 at 0.8306 0.1694 0.2500
Volume 54.3 Å³ per formula unit, formation energy -48 kJ/mol

---

NdRu3
Space group P6/mmm (No. 191), 4 atoms in the conventional cell
Cell: a = 5.200 Å, c = 3.011 Å
Nd ×1 at 0.0000 0.0000 0.0000
Ru ×3 at 0.5000 0.0000 0.5000
Volume 70.5 Å³ per formula unit, formation energy 215 kJ/mol

---

NdRuSi
Space group P4/nmm (No. 129), 6 atoms in the conventional cell, origin choice 2
Cell: a = 4.207 Å, c = 6.751 Å
Nd ×2 at 0.7500 0.7500 0.3220
Si ×2 at 0.7500 0.7500 0.8218
Ru ×2 at 0.7500 0.2500 0.0000
Volume 59.7 Å³ per formula unit, formation energy -230 kJ/mol

---

NdRuSi3
Space group I4mm (No. 107), 10 atoms in the conventional cell
Cell: a = 4.172 Å, c = 9.931 Å
Nd ×2 at 0.5000 0.5000 0.4969
Si ×2 at 0.0000 0.0000 0.4199
Si ×4 at 0.5000 0.0000 0.2613
Ru ×2 at 0.5000 0.5000 0.1546
Volume 86.4 Å³ per formula unit, formation energy -337 kJ/mol

---

Nd20Ru3Si9
Space group Amm2 (No. 38), 64 atoms in the conventional cell
Cell: a = 13.500 Å, b = 10.828 Å, c = 11.067 Å
Nd ×4 at 0.0000 0.7508 0.7502
Nd ×4 at 0.5000 0.7581 0.2463
Nd ×4 at 0.6484 0.0000 0.6738
Nd ×4 at 0.1438 0.0000 0.1784
Nd ×4 at 0.6462 0.0000 0.3258
Nd ×4 at 0.1447 0.0000 0.8232
Nd ×8 at 0.6474 0.3310 0.5004
Nd ×8 at 0.1406 0.8348 0.5000
Si ×2 at 0.5000 0.0000 0.8779
Si ×4 at 0.0000 0.3843 0.5005
Si ×4 at 0.5000 0.8835 0.5021
Si ×8 at 0.7496 0.7494 0.2509
Ru ×2 at 0.5000 0.0000 0.1165
Ru ×2 at 0.0000 0.0000 0.6328
Ru ×2 at 0.0000 0.0000 0.3675
Volume 808.9 Å³ per formula unit, formation energy -1763 kJ/mol

---

NdRuSi2
Space group P2_1/m (No. 11), 8 atoms in the conventional cell
Cell: a = 4.451 Å, b = 4.040 Å, c = 8.250 Å, β = 102.55 °
Nd ×2 at 0.4118 0.7500 0.2993
Si ×2 at 0.6672 0.7500 0.9923
Si ×2 at 0.9606 0.2500 0.4084
Ru ×2 at 0.8836 0.2500 0.1128
Volume 72.4 Å³ per formula unit, formation energy -331 kJ/mol

---

Nd2RuSn4
Space group Amm2 (No. 38), 14 atoms in the conventional cell
Cell: a = 4.514 Å, b = 4.583 Å, c = 16.834 Å
Nd ×2 at 0.5000 0.0000 0.8978
Nd ×2 at 0.0000 0.5000 0.6030
Sn ×2 at 0.5000 0.0000 0.5408
Sn ×2 at 0.0000 0.5000 0.9245
Sn ×2 at 0.5000 0.5000 0.7627
Sn ×2 at 0.0000 0.0000 0.7639
Ru ×2 at 0.5000 0.0000 0.6921
Volume 174.1 Å³ per formula unit, formation energy -447 kJ/mol

---

NdRuSn3
Space group Pm-3n (No. 223), 40 atoms in the conventional cell
Cell: a = 9.622 Å
Nd ×6 at 0.0000 0.5000 0.7500
Nd ×2 at 0.5000 0.5000 0.5000
Sn ×24 at 0.8158 0.3450 0.5000
Ru ×8 at 0.7500 0.2500 0.7500
Volume 111.4 Å³ per formula unit, formation energy -300 kJ/mol